Crystal structures (computed, ±0.9 kcal/mol per atom)

ThTa2O7
Space group C2/m (No. 12), 40 atoms in the conventional cell
Cell: a = 15.333 Å, b = 3.873 Å, c = 8.331 Å, β = 95.84 °
Th ×4; neighbours 10 O at 2.38–2.76 Å
Ta ×4; neighbours 6 O at 1.90–2.09 Å
Ta ×4; neighbours 7 O at 1.96–2.17 Å
O ×4; neighbours 3 Ta at 1.99–2.09 Å
O ×4; neighbours 2 Ta at 2.01–2.06 Å, 2 Th at 2.76 Å
O ×4; neighbours 2 Ta at 1.98 Å, 1 Th at 2.64 Å
O ×4; neighbours 2 Ta at 1.96 Å, 1 Th at 2.63 Å
O ×4; neighbours 1 Ta at 2.09 Å, 3 Th at 2.38–2.41 Å
O ×4; neighbours 1 Ta at 1.92 Å, 2 Th at 2.39 Å
O ×4; neighbours 2 Ta at 1.90–2.17 Å, 1 Th at 2.42 Å
Volume 123.0 Å³ per formula unit, formation energy -794 kcal/mol

---

TiTaO4
Space group I4_1md (No. 109), 24 atoms in the conventional cell
Cell: a = 6.627 Å, c = 6.161 Å
Ta ×4; neighbours 6 O at 1.93–2.02 Å
Ti ×4; neighbours 6 O at 1.98–2.10 Å
O ×8; neighbours 1 Ta at 1.93 Å, 2 Ti at 1.98–2.10 Å
O ×8; neighbours 2 Ta at 2.00–2.02 Å, 1 Ti at 2.08 Å
Volume 67.7 Å³ per formula unit, formation energy -434 kcal/mol

---

TiTaO4
Space group C2/m (No. 12), 12 atoms in the conventional cell
Cell: a = 6.558 Å, b = 6.759 Å, c = 3.073 Å, β = 91.43 °
Ta ×2; neighbours 6 O at 1.96–2.00 Å
Ti ×2; neighbours 6 O at 1.97–2.10 Å
O ×4; neighbours 2 Ta at 2.00 Å, 1 Ti at 2.10 Å
O ×4; neighbours 1 Ta at 1.96 Å, 2 Ti at 1.97–2.07 Å
Volume 68.1 Å³ per formula unit, formation energy -428 kcal/mol

---

TiTa2O6
Space group C2/m (No. 12), 36 atoms in the conventional cell
Cell: a = 9.048 Å, b = 6.725 Å, c = 7.370 Å, β = 113.62 °
Ta ×4; neighbours 6 O at 1.97–2.05 Å
Ta ×4; neighbours 6 O at 1.93–2.08 Å
Ti ×2; neighbours 6 O at 2.05–2.09 Å
Ti ×2; neighbours 6 O at 1.98–2.08 Å
O ×8; neighbours 2 Ta at 1.97–2.00 Å, 1 Ti at 2.08 Å
O ×4; neighbours 2 Ta at 2.03 Å, 1 Ti at 2.05 Å
O ×4; neighbours 1 Ta at 1.93 Å, 2 Ti at 1.98–2.07 Å
O ×4; neighbours 2 Ta at 1.97–1.99 Å, 1 Ti at 2.09 Å
O ×4; neighbours 3 Ta at 2.05–2.08 Å
Volume 102.7 Å³ per formula unit, formation energy -623 kcal/mol

---

Tl2TiTa6O18
Space group P-3m1 (No. 164), 27 atoms in the conventional cell
Cell: a = 7.514 Å, c = 8.227 Å
Ta ×6; neighbours 6 O at 1.83–2.12 Å
Ti ×1; neighbours 6 O at 1.94 Å
Tl ×2; neighbours 6 O at 2.94–3.01 Å
O ×6; neighbours 2 Ta at 1.92 Å, 1 Tl at 3.01 Å
O ×6; neighbours 3 Ta at 2.08–2.12 Å, 1 Tl at 2.94 Å
O ×6; neighbours 1 Ta at 1.83 Å, 1 Ti at 1.94 Å
Volume 402.3 Å³ per formula unit, formation energy -1773 kcal/mol

---

TmTiTaO6
Space group P2_1/c (No. 14), 36 atoms in the conventional cell
Cell: a = 5.150 Å, b = 14.522 Å, c = 5.506 Å, β = 90.25 °
Tm ×4; neighbours 8 O at 2.25–2.54 Å
Ta ×4; neighbours 6 O at 1.84–2.18 Å
Ti ×4; neighbours 6 O at 1.76–2.26 Å
O ×4; neighbours 1 Ti at 1.93 Å, 1 Ta at 2.07 Å, 2 Tm at 2.26–2.54 Å
O ×4; neighbours 1 Ta at 1.97 Å, 1 Ti at 2.05 Å, 2 Tm at 2.27–2.49 Å
O ×4; neighbours 2 Ti at 1.91–2.26 Å, 1 Ta at 1.99 Å
O ×4; neighbours 2 Ta at 1.92–2.18 Å, 1 Ti at 2.04 Å
O ×4; neighbours 1 Ti at 1.76 Å, 2 Tm at 2.25–2.33 Å
O ×4; neighbours 1 Ta at 1.84 Å, 2 Tm at 2.27–2.33 Å
Volume 102.9 Å³ per formula unit, formation energy -723 kcal/mol